Relaxed crystal structures (computed, machine-learned potential, ±0.05 eV per atom)

NaGaH4
Space group Cmcm (No. 63), 24 atoms in the conventional cell
Cell: a = 6.949 Å, b = 6.332 Å, c = 6.987 Å
Na ×4 at 0.5000 0.3487 0.7500; neighbours 8 H at 2.24–2.59 Å
Ga ×4 at 0.5000 0.8448 0.7500; neighbours 4 H at 1.59 Å
H ×8 at 0.1846 0.5073 0.2500; neighbours 1 Ga at 1.59 Å, 2 Na at 2.37–2.59 Å
H ×8 at 0.5000 0.6934 0.9310; neighbours 1 Ga at 1.59 Å, 2 Na at 2.24–2.52 Å
Volume 76.9 Å³ per formula unit, formation energy -0.82 eV per formula unit

CsTiH24S2O20
Space group Pbca (No. 61), 192 atoms in the conventional cell
Cell: a = 12.282 Å, b = 12.406 Å, c = 12.400 Å
Cs ×4 at 0.0000 0.5000 0.5000; neighbours 12 O at 3.27–3.56 Å
Ti ×4 at 0.5000 0.0000 0.0000; neighbours 6 O at 2.02–2.04 Å
H ×8 at 0.7746 0.0115 0.7704; neighbours 1 O at 0.97 Å
H ×8 at 0.8120 0.1292 0.7801; neighbours 1 O at 0.97 Å
H ×8 at 0.7318 0.2827 0.9889; neighbours 1 O at 0.98 Å
H ×8 at 0.7191 0.3193 0.8713; neighbours 1 O at 0.97 Å
H ×8 at 0.5076 0.2269 0.7177; neighbours 1 O at 0.98 Å
H ×8 at 0.6259 0.2208 0.6789; neighbours 1 O at 0.97 Å
H ×8 at 0.5188 0.2114 0.0614; neighbours 1 O at 1.00 Å
H ×8 at 0.4774 0.2062 0.9374; neighbours 1 O at 0.99 Å
H ×8 at 0.4338 0.0235 0.7883; neighbours 1 O at 1.00 Å
H ×8 at 0.5540 0.9711 0.7908; neighbours 1 O at 0.98 Å
H ×8 at 0.7134 0.9431 0.9730; neighbours 1 O at 1.00 Å
H ×8 at 0.7106 0.0653 0.0194; neighbours 1 O at 0.98 Å
S ×8 at 0.8283 0.3255 0.6721; neighbours 4 O at 1.47 Å
O ×8 at 0.7556 0.2600 0.7409; neighbours 1 S at 1.48 Å
O ×8 at 0.9374 0.2758 0.6681; neighbours 1 S at 1.48 Å, 1 Cs at 3.56 Å
O ×8 at 0.8378 0.4353 0.7165; neighbours 1 S at 1.47 Å, 1 Cs at 3.44 Å
O ×8 at 0.7838 0.3313 0.5617; neighbours 1 S at 1.48 Å, 1 Cs at 3.47 Å
O ×8 at 0.8363 0.0555 0.7925; neighbours 2 H at 0.97 Å, 1 Cs at 3.34 Å
O ×8 at 0.7079 0.3436 0.9452; neighbours 2 H at 0.97 Å, 1 Cs at 3.28 Å
O ×8 at 0.5516 0.2068 0.6553; neighbours 2 H at 0.97 Å, 1 Cs at 3.27 Å
O ×8 at 0.4971 0.1626 0.0010; neighbours 2 H at 0.99 Å, 1 Ti at 2.02 Å
O ×8 at 0.4930 0.9960 0.8357; neighbours 2 H at 0.98 Å, 1 Ti at 2.04 Å
O ×8 at 0.6656 0.0048 0.9938; neighbours 2 H at 0.98 Å, 1 Ti at 2.04 Å
Volume 472.3 Å³ per formula unit, formation energy -65.86 eV per formula unit

MgDy2Al
Space group Fm-3m (No. 225), 16 atoms in the conventional cell
Cell: a = 7.284 Å
Dy ×8 at 0.2500 0.2500 0.2500; neighbours 4 Al at 3.15 Å, 4 Mg at 3.15 Å, 6 Dy at 3.64 Å
Mg ×4 at 0.5000 0.0000 0.5000; neighbours 8 Dy at 3.15 Å
Al ×4 at 0.5000 0.0000 0.0000; neighbours 8 Dy at 3.15 Å
Volume 96.6 Å³ per formula unit, formation energy -1.26 eV per formula unit